# Relaxed crystal structure (calculated, ±0.03 eV/atom)

### Pb2ZrTiO6
Space group Cm (No. 8), 20 atoms in the conventional cell
Cell: a = 5.879 Å, b = 5.760 Å, c = 7.990 Å, β = 90.53 °
Zr ×2 at 0.9585 0.5000 0.2668; neighbours 6 O at 2.01–2.17 Å
Ti ×2 at 0.9803 0.5000 0.7673; neighbours 6 O at 1.85–2.30 Å
Pb ×2 at 0.5109 0.5000 0.9894; neighbours 9 O at 2.37–2.98 Å
Pb ×2 at 0.5118 0.5000 0.5108; neighbours 9 O at 2.38–3.05 Å
O ×4 at 0.1799 0.2351 0.2852; neighbours 2 Zr at 2.01–2.13 Å, 3 Pb at 2.47–3.05 Å
O ×4 at 0.1732 0.2472 0.7770; neighbours 2 Ti at 1.85–2.30 Å, 3 Pb at 2.42–2.98 Å
O ×2 at 0.9133 0.5000 0.0102; neighbours 1 Ti at 1.98 Å, 1 Zr at 2.06 Å, 3 Pb at 2.37–2.94 Å
O ×2 at 0.9160 0.5000 0.5358; neighbours 1 Ti at 1.88 Å, 1 Zr at 2.17 Å, 3 Pb at 2.38–2.94 Å
Volume 135.3 Å³ per formula unit, formation energy -2.564 eV/atom


# Relaxed crystal structures (±0.05 eV/atom)

### NdAl2Ga2
Space group I4/mmm (No. 139), 10 atoms in the conventional cell
Cell: a = 4.181 Å, c = 11.060 Å
Nd ×2; neighbours 8 Ga at 3.20 Å, 8 Al at 3.47 Å, 4 Nd at 4.18 Å
Al ×4; neighbours 4 Ga at 2.59 Å, 4 Al at 2.96 Å, 4 Nd at 3.47 Å
Ga ×4; neighbours 1 Ga at 2.46 Å, 4 Al at 2.59 Å, 4 Nd at 3.20 Å
Volume 96.7 Å³ per formula unit, formation energy -0.510 eV/atom
Same arrangement of atoms: HoMn2Ge2, YbZn2Ge2, YbMn2Ge2, PrAg2Ge2

### Mn2O3
Space group P1 (No. 1), 40 atoms in the conventional cell
Cell: a = 8.034 Å, b = 8.157 Å, c = 8.258 Å, α = 109.65 °, β = 108.77 °, γ = 108.90 °
Mn ×1; neighbours 5 O at 1.88–2.13 Å
Mn ×1; neighbours 6 O at 1.92–2.40 Å
Mn ×1; neighbours 5 O at 1.91–2.05 Å
Mn ×1; neighbours 6 O at 1.89–2.21 Å
Mn ×1; neighbours 6 O at 1.91–2.43 Å
Mn ×1; neighbours 6 O at 1.92–2.31 Å
Mn ×1; neighbours 7 O at 1.86–2.37 Å
Mn ×1; neighbours 6 O at 1.86–2.21 Å
Mn ×1; neighbours 7 O at 1.88–2.59 Å
Mn ×1; neighbours 6 O at 1.86–2.28 Å
Mn ×1; neighbours 6 O at 1.87–2.23 Å
Mn ×1; neighbours 6 O at 1.88–2.36 Å
Mn ×1; neighbours 6 O at 1.83–2.20 Å
Mn ×1; neighbours 6 O at 1.90–2.25 Å
Mn ×1; neighbours 5 O at 1.83–2.05 Å
Mn ×1; neighbours 6 O at 1.85–2.28 Å
O ×1; neighbours 4 Mn at 1.88–2.24 Å
O ×1; neighbours 4 Mn at 1.95–2.37 Å
O ×1; neighbours 4 Mn at 1.93–2.40 Å
O ×1; neighbours 4 Mn at 1.91–2.13 Å
O ×1; neighbours 4 Mn at 1.88–2.21 Å
O ×1; neighbours 4 Mn at 1.91–2.28 Å
O ×1; neighbours 4 Mn at 1.86–2.23 Å
O ×1; neighbours 4 Mn at 1.93–2.25 Å
O ×1; neighbours 4 Mn at 1.91–2.31 Å
O ×1; neighbours 3 Mn at 1.88–1.91 Å
O ×1; neighbours 4 Mn at 1.91–2.29 Å
O ×1; neighbours 4 Mn at 1.88–2.36 Å
O ×1; neighbours 4 Mn at 1.92–2.34 Å
O ×1; neighbours 4 Mn at 1.83–2.28 Å
O ×1; neighbours 4 Mn at 1.86–2.17 Å
O ×1; neighbours 4 Mn at 1.85–2.37 Å
O ×1; neighbours 4 Mn at 1.95–2.11 Å
O ×1; neighbours 4 Mn at 1.87–2.16 Å
O ×1; neighbours 4 Mn at 1.92–2.21 Å
O ×1; neighbours 4 Mn at 1.89–2.43 Å
O ×1; neighbours 4 Mn at 1.83–2.27 Å
O ×1; neighbours 4 Mn at 1.88–2.21 Å
O ×1; neighbours 4 Mn at 1.91–2.59 Å
O ×1; neighbours 4 Mn at 1.86–2.18 Å
Volume 52.8 Å³ per formula unit, formation energy -1.978 eV/atom

### Rb2AgPdF6
Space group I4/mmm (No. 139), 20 atoms in the conventional cell
Cell: a = 6.120 Å, c = 8.837 Å
Rb ×4; neighbours 12 F at 3.06–3.10 Å
Ag ×2; neighbours 6 F at 2.26–2.38 Å
Pd ×2; neighbours 6 F at 1.94–2.16 Å
F ×4; neighbours 1 Pd at 2.16 Å, 1 Ag at 2.26 Å, 4 Rb at 3.06 Å
F ×8; neighbours 1 Pd at 1.94 Å, 1 Ag at 2.38 Å, 4 Rb at 3.10 Å
Volume 165.5 Å³ per formula unit, formation energy -2.013 eV/atom
Same arrangement of atoms: Rb2LiTiF6, Cs2KRuF6, K2LiNiF6, Cs2KPdF6